Crystal structure (calculated, from a machine-learned potential, ±0.05 eV/atom)

Sm2Rh3Al9
Space group Cmcm (No. 63), 56 atoms in the conventional cell
Cell: a = 12.962 Å, b = 7.585 Å, c = 9.494 Å
Sm ×8 at 0.6623 0.6666 0.7500; neighbours 11 Al at 3.04–3.14 Å, 6 Rh at 3.41–3.47 Å, 3 Sm at 4.21–4.42 Å
Al ×4 at 0.5000 0.3708 0.7500; neighbours 2 Rh at 2.57 Å, 6 Al at 2.75 Å, 2 Sm at 3.08 Å
Al ×16 at 0.3332 0.3315 0.9266; neighbours 3 Rh at 2.55–2.61 Å, 5 Al at 2.75–2.91 Å, 3 Sm at 3.05–3.07 Å
Al ×8 at 0.5000 0.1663 0.4513; neighbours 3 Rh at 2.57–2.59 Å, 5 Al at 2.69–2.89 Å, 2 Sm at 3.11 Å
Al ×8 at 0.3954 0.0557 0.7500; neighbours 2 Rh at 2.56 Å, 6 Al at 2.71–2.89 Å, 2 Sm at 3.04–3.14 Å
Rh ×8 at 0.6713 0.0000 0.0000; neighbours 8 Al at 2.55–2.61 Å, 4 Sm at 3.45–3.47 Å
Rh ×4 at 0.5000 0.5000 0.0000; neighbours 8 Al at 2.57–2.61 Å, 4 Sm at 3.41 Å
Volume 233.4 Å³ per formula unit, formation energy -0.857 eV/atom

Crystal structures (±1.5 kcal/mol per atom)

Ti8Rh7Al15
Space group Imm2 (No. 44), 60 atoms in the conventional cell
Cell: a = 8.574 Å, b = 8.590 Å, c = 12.131 Å
Ti ×8 at 0.7855 0.7874 0.5034; neighbours 8 Al at 2.59–2.91 Å, 5 Ti at 2.91–3.74 Å, 5 Rh at 3.02–3.48 Å
Ti ×2 at 0.5000 0.5000 0.2086; neighbours 7 Al at 2.59–2.93 Å, 6 Ti at 2.94–3.59 Å, 5 Rh at 3.07–3.53 Å
Ti ×2 at 0.5000 0.5000 0.7814; neighbours 9 Al at 2.59–2.85 Å, 5 Rh at 3.06–3.42 Å, 4 Ti at 3.74 Å
Ti ×4 at 0.7427 0.5000 0.3795; neighbours 4 Rh at 2.54–2.66 Å, 6 Al at 2.78–2.95 Å, 3 Ti at 2.91–2.94 Å
Al ×2 at 0.5000 0.5000 0.9952; neighbours 6 Ti at 2.59 Å
Al ×4 at 0.1887 0.5000 0.1551; neighbours 3 Rh at 2.48 Å, 4 Ti at 2.72–2.78 Å, 2 Al at 2.77 Å
Al ×4 at 0.0000 0.3057 0.3460; neighbours 3 Rh at 2.49 Å, 5 Ti at 2.74–2.80 Å, 1 Al at 2.78 Å
Al ×4 at 0.8071 0.5000 0.8456; neighbours 3 Rh at 2.49 Å, 3 Ti at 2.75–2.76 Å, 3 Al at 2.77 Å
Al ×4 at 0.0000 0.6889 0.6547; neighbours 3 Rh at 2.49 Å, 3 Ti at 2.73–2.75 Å, 3 Al at 2.76 Å
Al ×4 at 0.5000 0.2576 0.6217; neighbours 4 Rh at 2.55–2.66 Å, 6 Al at 2.77–2.95 Å, 3 Ti at 2.84–2.86 Å
Al ×4 at 0.2561 0.5000 0.6213; neighbours 4 Rh at 2.56–2.66 Å, 5 Al at 2.76–2.95 Å, 4 Ti at 2.85–2.93 Å
Al ×4 at 0.5000 0.7431 0.3782; neighbours 4 Rh at 2.56–2.65 Å, 4 Al at 2.77–2.95 Å, 5 Ti at 2.91–2.95 Å
Rh ×8 at 0.7499 0.2506 0.2498; neighbours 7 Al at 2.49–2.66 Å, 5 Ti at 2.66–3.11 Å
Rh ×2 at 0.0000 0.5000 0.4982; neighbours 6 Al at 2.49–2.66 Å, 6 Ti at 2.63–3.08 Å
Rh ×2 at 0.0000 0.5000 0.9998; neighbours 8 Al at 2.48–2.66 Å, 4 Ti at 3.05 Å
Rh ×2 at 0.5000 0.5000 0.4999; neighbours 8 Ti at 2.54–3.53 Å, 6 Al at 2.55 Å
Volume 446.8 Å³ per formula unit, formation energy -543 kcal/mol

Tm2Rh3Al9
Space group Cmcm (No. 63), 56 atoms in the conventional cell
Cell: a = 12.870 Å, b = 7.521 Å, c = 9.369 Å
Tm ×8 at 0.1619 0.1661 0.2500; neighbours 11 Al at 3.00–3.10 Å, 6 Rh at 3.37–3.44 Å, 3 Tm at 4.17–4.39 Å
Al ×4 at 0.0000 0.8724 0.2500; neighbours 2 Rh at 2.53 Å, 6 Al at 2.73–2.75 Å, 2 Tm at 3.04 Å
Al ×16 at 0.8323 0.8321 0.4253; neighbours 3 Rh at 2.52–2.60 Å, 5 Al at 2.73–2.89 Å, 3 Tm at 3.00–3.04 Å
Al ×8 at 0.0000 0.6672 0.9474; neighbours 3 Rh at 2.55–2.59 Å, 5 Al at 2.70–2.84 Å, 2 Tm at 3.05 Å
Al ×8 at 0.8941 0.5544 0.2500; neighbours 2 Rh at 2.53 Å, 6 Al at 2.73–2.84 Å, 2 Tm at 3.01–3.10 Å
Rh ×8 at 0.1722 0.5000 0.5000; neighbours 8 Al at 2.52–2.59 Å, 4 Tm at 3.41–3.44 Å
Rh ×4 at 0.0000 0.0000 0.5000; neighbours 8 Al at 2.53–2.60 Å, 4 Tm at 3.37 Å
Volume 226.7 Å³ per formula unit, formation energy -276 kcal/mol

U2Rh3Al9
Space group Cmcm (No. 63), 56 atoms in the conventional cell
Cell: a = 12.993 Å, b = 7.587 Å, c = 9.391 Å
U ×8 at 0.6623 0.1665 0.7500; neighbours 11 Al at 3.03–3.14 Å, 6 Rh at 3.40–3.45 Å, 3 U at 4.22–4.42 Å
Al ×4 at 0.5000 0.8718 0.7500; neighbours 2 Rh at 2.54 Å, 6 Al at 2.75–2.77 Å, 2 U at 3.07 Å
Al ×16 at 0.3330 0.8313 0.9262; neighbours 3 Rh at 2.55–2.61 Å, 5 Al at 2.75–2.91 Å, 3 U at 3.03 Å
Al ×8 at 0.5000 0.6664 0.4473; neighbours 3 Rh at 2.58–2.61 Å, 5 Al at 2.71–2.85 Å, 2 U at 3.08 Å
Al ×8 at 0.3951 0.5545 0.7500; neighbours 2 Rh at 2.54 Å, 6 Al at 2.73–2.85 Å, 2 U at 3.04–3.14 Å
Rh ×8 at 0.6715 0.5000 0.0000; neighbours 8 Al at 2.54–2.61 Å, 4 U at 3.43–3.45 Å
Rh ×4 at 0.5000 0.0000 0.0000; neighbours 8 Al at 2.54–2.61 Å, 4 U at 3.40 Å
Volume 231.5 Å³ per formula unit, formation energy -226 kcal/mol

Y2Rh3Al9
Space group Cmcm (No. 63), 56 atoms in the conventional cell
Cell: a = 12.904 Å, b = 7.552 Å, c = 9.422 Å
Y ×8 at 0.6615 0.8336 0.2500; neighbours 11 Al at 3.02–3.12 Å, 6 Rh at 3.39–3.45 Å, 3 Y at 4.17–4.41 Å
Al ×4 at 0.5000 0.1292 0.2500; neighbours 2 Rh at 2.55 Å, 6 Al at 2.74 Å, 2 Y at 3.05 Å
Al ×16 at 0.3326 0.1683 0.0740; neighbours 3 Rh at 2.53–2.60 Å, 5 Al at 2.74–2.90 Å, 3 Y at 3.02–3.05 Å
Al ×8 at 0.5000 0.3333 0.5500; neighbours 3 Rh at 2.56–2.59 Å, 5 Al at 2.69–2.86 Å, 2 Y at 3.08 Å
Al ×8 at 0.3947 0.4449 0.2500; neighbours 2 Rh at 2.54 Å, 6 Al at 2.72–2.86 Å, 2 Y at 3.02–3.12 Å
Rh ×8 at 0.6720 0.5000 0.0000; neighbours 8 Al at 2.53–2.60 Å, 4 Y at 3.43–3.45 Å
Rh ×4 at 0.5000 0.0000 0.0000; neighbours 8 Al at 2.55–2.60 Å, 4 Y at 3.39 Å
Volume 229.5 Å³ per formula unit, formation energy -281 kcal/mol

YbRhAl
Space group Pnma (No. 62), 12 atoms in the conventional cell
Cell: a = 6.818 Å, b = 4.104 Å, c = 7.876 Å
Yb ×4 at 0.5316 0.2500 0.6775; neighbours 6 Rh at 2.88–3.94 Å, 6 Al at 3.10–3.27 Å, 6 Yb at 3.49–4.10 Å
Al ×4 at 0.6388 0.2500 0.0597; neighbours 4 Rh at 2.56–2.65 Å, 2 Al at 2.95 Å, 6 Yb at 3.10–3.27 Å
Rh ×4 at 0.7714 0.2500 0.3759; neighbours 4 Al at 2.56–2.65 Å, 6 Yb at 2.88–3.94 Å
Volume 55.1 Å³ per formula unit, formation energy -52 kcal/mol

ZrRhAl
Space group Amm2 (No. 38), 24 atoms in the conventional cell
Cell: a = 8.213 Å, b = 5.320 Å, c = 9.092 Å
Zr ×4 at 0.2919 0.5000 0.1659; neighbours 5 Rh at 2.83–3.16 Å, 7 Al at 3.06–3.15 Å, 4 Zr at 3.19–3.42 Å
Zr ×4 at 0.1776 0.5000 0.8309; neighbours 4 Zr at 2.92–3.19 Å, 7 Rh at 2.99–3.03 Å, 5 Al at 3.01–3.14 Å
Al ×4 at 0.2438 0.5000 0.5053; neighbours 4 Rh at 2.52–2.57 Å, 2 Al at 2.65 Å, 6 Zr at 3.01–3.14 Å
Al ×4 at 0.5000 0.2574 0.9116; neighbours 2 Rh at 2.56–2.71 Å, 4 Al at 2.58–2.74 Å, 6 Zr at 3.04–3.15 Å
Rh ×2 at 0.5000 0.5000 0.6682; neighbours 6 Al at 2.56–2.71 Å, 6 Zr at 3.03–3.16 Å
Rh ×4 at 0.0000 0.7468 0.0853; neighbours 2 Al at 2.52 Å, 4 Rh at 2.61–2.69 Å, 6 Zr at 2.83–3.03 Å
Rh ×2 at 0.0000 0.5000 0.3339; neighbours 2 Al at 2.54 Å, 4 Rh at 2.61–2.65 Å, 6 Zr at 2.84–3.03 Å
Volume 49.7 Å³ per formula unit, formation energy -54 kcal/mol